# Relaxed crystal structure (calculated, ±3 kJ/mol per atom)

NaGaP2O7
Space group P2_1/c (No. 14), 44 atoms in the conventional cell
Cell: a = 7.256 Å, b = 7.755 Å, c = 9.426 Å, β = 111.99 °
Na ×4; neighbours 8 O at 2.35–3.00 Å
Ga ×4; neighbours 6 O at 1.92–2.00 Å
P ×4; neighbours 4 O at 1.50–1.61 Å
P ×4; neighbours 4 O at 1.49–1.60 Å
O ×4; neighbours 2 P at 1.60 Å, 1 Na at 2.49 Å
O ×4; neighbours 1 P at 1.50 Å, 1 Ga at 1.93 Å, 1 Na at 2.35 Å
O ×4; neighbours 1 P at 1.52 Å, 1 Ga at 2.00 Å, 2 Na at 2.43–2.91 Å
O ×4; neighbours 1 P at 1.49 Å, 1 Ga at 1.92 Å, 1 Na at 3.00 Å
O ×4; neighbours 1 P at 1.51 Å, 1 Ga at 1.94 Å, 1 Na at 2.52 Å
O ×4; neighbours 1 P at 1.52 Å, 1 Ga at 1.96 Å, 1 Na at 2.38 Å
O ×4; neighbours 1 P at 1.51 Å, 1 Ga at 1.99 Å, 1 Na at 2.61 Å
Volume 122.9 Å³ per formula unit, formation energy −2686 kJ/mol